## Crystal structure (calculated, machine-learned potential, ±1.2 kcal/mol per atom)

### LaMn4Al8
Space group I4/mmm (No. 139), 26 atoms in the conventional cell
Cell: a = 8.975 Å, c = 5.218 Å
La ×2 at 0.0000 0.0000 0.0000; neighbours 12 Al at 3.09–3.32 Å, 8 Mn at 3.43 Å
Mn ×8 at 0.7500 0.7500 0.2500; neighbours 8 Al at 2.60–2.73 Å, 2 Mn at 2.61 Å, 2 La at 3.43 Å
Al ×8 at 0.5000 0.8441 0.5000; neighbours 4 Mn at 2.73 Å, 5 Al at 2.80 Å, 1 La at 3.09 Å
Al ×8 at 0.5000 0.2706 0.0000; neighbours 4 Mn at 2.60 Å, 6 Al at 2.80–2.91 Å, 2 La at 3.32 Å
Volume 210.2 Å³ per formula unit, formation energy -97 kcal/mol
Same arrangement of atoms: TbCu4Al8, LuCu4Al8, TmCr4Al8, HoCr4Al8